## Crystal structures (calculated, ±0.03 eV per atom)

Li7Mn5O12
Space group P-1 (No. 2), 24 atoms in the conventional cell
Cell: a = 2.913 Å, b = 7.531 Å, c = 9.730 Å, α = 100.91 °, β = 93.21 °, γ = 98.29 °
Li ×1 at 0.0000 0.5000 0.0000; neighbours 6 O at 2.00–2.18 Å
Li ×2 at 0.7398 0.9992 0.7492; neighbours 6 O at 2.00–2.28 Å
Li ×2 at 0.4359 0.3503 0.7614; neighbours 6 O at 2.02–2.38 Å
Li ×2 at 0.9338 0.3383 0.2421; neighbours 6 O at 1.98–2.21 Å
Mn ×1 at 0.5000 0.5000 0.5000; neighbours 6 O at 1.92–2.21 Å, 2 Mn at 2.82 Å
Mn ×2 at 0.6703 0.8228 0.9962; neighbours 6 O at 1.78–2.03 Å
Mn ×2 at 0.1653 0.8327 0.4976; neighbours 6 O at 1.91–2.21 Å, 2 Mn at 2.82 Å
O ×2 at 0.1938 0.9160 0.8937; neighbours 3 Mn at 1.95–2.03 Å, 3 Li at 2.08–2.28 Å
O ×2 at 0.7498 0.9281 0.3812; neighbours 3 Mn at 1.92–2.21 Å, 3 Li at 2.06–2.26 Å
O ×2 at 0.8318 0.2340 0.8914; neighbours 2 Mn at 1.91 Å, 4 Li at 2.00–2.38 Å
O ×2 at 0.4152 0.2589 0.3852; neighbours 3 Mn at 1.91–2.19 Å, 3 Li at 2.10–2.21 Å
O ×2 at 0.5595 0.6040 0.8830; neighbours 1 Mn at 1.78 Å, 5 Li at 1.98–2.18 Å
O ×2 at 0.0807 0.5918 0.3799; neighbours 3 Mn at 1.93–2.21 Å, 3 Li at 2.08–2.13 Å
Volume 206.6 Å³ per formula unit, formation energy -52.00 eV per formula unit

---

Li6Mn5O12
Space group P1 (No. 1), 46 atoms in the conventional cell
Cell: a = 4.945 Å, b = 8.669 Å, c = 9.641 Å, α = 82.82 °, β = 85.65 °, γ = 88.33 °
Li ×1 at 0.9776 0.1724 0.5151; neighbours 6 O at 1.96–2.31 Å
Li ×1 at 0.7826 0.6105 0.9811; neighbours 5 O at 1.95–2.13 Å
Li ×1 at 0.7476 0.9208 0.9869; neighbours 6 O at 1.93–2.23 Å
Li ×1 at 0.7527 0.2515 0.9833; neighbours 6 O at 2.00–2.24 Å
Li ×1 at 0.6258 0.1312 0.7423; neighbours 6 O at 2.04–2.12 Å
Li ×1 at 0.4919 0.0117 0.5167; neighbours 6 O at 1.96–2.35 Å
Li ×1 at 0.4859 0.6534 0.5130; neighbours 6 O at 1.96–2.21 Å
Li ×1 at 0.2778 0.0927 0.9815; neighbours 6 O at 1.96–2.48 Å
Li ×1 at 0.2553 0.4415 0.9842; neighbours 6 O at 2.03–2.32 Å
Li ×1 at 0.1282 0.6289 0.7564; neighbours 6 O at 2.02–2.12 Å
Li ×1 at 0.0094 0.4925 0.5157; neighbours 6 O at 1.96–2.29 Å
Li ×1 at 0.9910 0.8128 0.5202; neighbours 6 O at 1.97–2.48 Å
Mn ×1 at 0.8706 0.3697 0.2523; neighbours 6 O at 1.88–2.13 Å, 1 Mn at 2.81 Å
Mn ×1 at 0.8686 0.0389 0.2500; neighbours 6 O at 1.88–2.15 Å
Mn ×1 at 0.8756 0.7064 0.2494; neighbours 6 O at 1.86–1.93 Å, 2 Mn at 2.79 Å
Mn ×1 at 0.3788 0.8713 0.2476; neighbours 6 O at 1.91–2.17 Å, 1 Mn at 2.81 Å
Mn ×1 at 0.3690 0.5411 0.2509; neighbours 6 O at 1.91–2.18 Å, 1 Mn at 2.79 Å
Mn ×1 at 0.3696 0.2061 0.2513; neighbours 6 O at 1.88–1.93 Å, 1 Mn at 2.81 Å
Mn ×1 at 0.6271 0.4599 0.7486; neighbours 6 O at 1.88–1.94 Å
Mn ×1 at 0.6195 0.7936 0.7502; neighbours 6 O at 1.87–1.95 Å, 1 Mn at 2.81 Å
Mn ×1 at 0.1327 0.2940 0.7496; neighbours 6 O at 1.87–1.97 Å
Mn ×1 at 0.1214 0.9591 0.7519; neighbours 6 O at 1.89–1.94 Å, 1 Mn at 2.81 Å
O ×1 at 0.9691 0.1115 0.8634; neighbours 2 Mn at 1.91–1.97 Å, 4 Li at 1.96–2.18 Å
O ×1 at 0.9326 0.4313 0.8641; neighbours 2 Mn at 1.93 Å, 4 Li at 2.00–2.12 Å
O ×1 at 0.9200 0.7904 0.8569; neighbours 2 Mn at 1.87–1.93 Å, 3 Li at 1.93–2.02 Å
O ×1 at 0.8349 0.3221 0.6407; neighbours 2 Mn at 1.87–1.91 Å, 3 Li at 1.96–2.08 Å
O ×1 at 0.8145 0.9627 0.6372; neighbours 2 Mn at 1.94 Å, 4 Li at 1.97–2.18 Å
O ×1 at 0.7824 0.6400 0.6378; neighbours 2 Mn at 1.92–1.94 Å, 4 Li at 1.96–2.12 Å
O ×1 at 0.6793 0.8398 0.3641; neighbours 3 Mn at 1.90–2.13 Å, 3 Li at 2.21–2.35 Å
O ×1 at 0.6711 0.1711 0.3631; neighbours 3 Mn at 1.88–2.13 Å, 2 Li at 2.06–2.19 Å
O ×1 at 0.6940 0.5322 0.3526; neighbours 3 Mn at 1.91–1.96 Å, 2 Li at 2.16–2.29 Å
O ×1 at 0.4750 0.6091 0.8587; neighbours 2 Mn at 1.88–1.92 Å, 3 Li at 2.00–2.05 Å
O ×1 at 0.5648 0.0746 0.1306; neighbours 3 Mn at 1.92–2.16 Å, 3 Li at 2.08–2.17 Å
O ×1 at 0.5480 0.3844 0.1479; neighbours 3 Mn at 1.93 Å, 2 Li at 2.22–2.24 Å
O ×1 at 0.5872 0.7368 0.1357; neighbours 3 Mn at 1.86–2.17 Å, 2 Li at 2.12–2.14 Å
O ×1 at 0.4397 0.2906 0.8612; neighbours 2 Mn at 1.92 Å, 4 Li at 2.01–2.09 Å
O ×1 at 0.4309 0.9356 0.8567; neighbours 2 Mn at 1.88 Å, 3 Li at 2.02–2.12 Å
O ×1 at 0.3174 0.4655 0.6444; neighbours 2 Mn at 1.89–1.91 Å, 3 Li at 2.03–2.09 Å
O ×1 at 0.3142 0.8221 0.6366; neighbours 2 Mn at 1.91 Å, 4 Li at 2.03–2.12 Å
O ×1 at 0.2746 0.1361 0.6428; neighbours 2 Mn at 1.89 Å, 3 Li at 1.96–2.04 Å
O ×1 at 0.1679 0.3378 0.3635; neighbours 3 Mn at 1.88–2.18 Å, 2 Li at 2.10–2.20 Å
O ×1 at 0.1984 0.0265 0.3542; neighbours 3 Mn at 1.92–1.97 Å, 3 Li at 2.21–2.48 Å
O ×1 at 0.1725 0.6752 0.3689; neighbours 3 Mn at 1.92–2.17 Å, 3 Li at 2.12–2.15 Å
O ×1 at 0.0648 0.5680 0.1385; neighbours 3 Mn at 1.89–2.13 Å, 2 Li at 2.11–2.13 Å
O ×1 at 0.0514 0.8872 0.1485; neighbours 3 Mn at 1.90–1.93 Å, 2 Li at 2.23–2.48 Å
O ×1 at 0.0759 0.2346 0.1357; neighbours 3 Mn at 1.89–2.15 Å, 3 Li at 2.21–2.32 Å
Volume 204.4 Å³ per formula unit, formation energy -49.05 eV per formula unit

---

LiMn3O5
Space group P2/m (No. 10), 36 atoms in the conventional cell
Cell: a = 9.784 Å, b = 2.855 Å, c = 13.221 Å, β = 91.56 °
Li ×2 at 0.7317 0.5000 0.3674; neighbours 3 O at 1.78–1.88 Å
Li ×2 at 0.7692 0.5000 0.8589; neighbours 3 O at 1.80–1.88 Å
Mn ×1 at 0.5000 0.0000 0.5000; neighbours 6 O at 1.92–2.36 Å
Mn ×1 at 0.5000 0.5000 0.0000; neighbours 6 O at 2.09–2.20 Å
Mn ×2 at 0.4869 0.0000 0.7896; neighbours 6 O at 1.90–2.30 Å
Mn ×2 at 0.7367 0.5000 0.6132; neighbours 6 O at 1.89–1.96 Å
Mn ×2 at 0.7696 0.5000 0.1156; neighbours 6 O at 1.92–2.31 Å
Mn ×2 at 0.0114 0.0000 0.2897; neighbours 6 O at 1.92–2.37 Å
Mn ×1 at 0.0000 0.0000 0.0000; neighbours 6 O at 1.91–2.37 Å
Mn ×1 at 0.0000 0.5000 0.5000; neighbours 6 O at 2.06–2.20 Å
O ×2 at 0.6244 0.0000 0.6555; neighbours 4 Mn at 1.89–2.36 Å
O ×2 at 0.6451 0.0000 0.0691; neighbours 5 Mn at 1.96–2.30 Å
O ×2 at 0.5848 0.5000 0.8567; neighbours 1 Li at 1.80 Å, 3 Mn at 1.92–2.09 Å
O ×2 at 0.6294 0.5000 0.2537; neighbours 1 Li at 1.78 Å, 3 Mn at 1.90–2.31 Å
O ×2 at 0.6289 0.5000 0.4858; neighbours 1 Li at 1.88 Å, 3 Mn at 1.92–1.96 Å
O ×2 at 0.8751 0.5000 0.9732; neighbours 1 Li at 1.81 Å, 3 Mn at 1.91–2.17 Å
O ×2 at 0.8563 0.5000 0.7340; neighbours 1 Li at 1.88 Å, 3 Mn at 1.95 Å
O ×2 at 0.9168 0.5000 0.3555; neighbours 1 Li at 1.82 Å, 3 Mn at 1.92–2.06 Å
O ×2 at 0.8514 0.0000 0.5596; neighbours 5 Mn at 1.96–2.37 Å
O ×2 at 0.8897 0.0000 0.1573; neighbours 4 Mn at 1.92–2.37 Å
Volume 92.3 Å³ per formula unit, formation energy -18.52 eV per formula unit

---

LiMn2O4
Space group R3m (No. 160), 42 atoms in the conventional cell
Cell: a = 5.751 Å, c = 14.407 Å
Li ×3 at 0.6667 0.3333 0.2169; neighbours 4 O at 1.92–2.11 Å
Li ×3 at 0.3333 0.6667 0.1667; neighbours 6 O at 2.03–2.06 Å
Mn ×9 at 0.1689 0.8311 0.3320; neighbours 6 O at 1.87–1.96 Å
Mn ×3 at 0.0000 0.0000 0.1201; neighbours 4 O at 1.96–2.04 Å
O ×3 at 0.6667 0.3333 0.0703; neighbours 3 Mn at 1.94 Å, 1 Li at 2.11 Å
O ×9 at 0.4861 0.9722 0.2627; neighbours 2 Mn at 1.87 Å, 2 Li at 1.92–2.06 Å
O ×9 at 0.1833 0.8167 0.0711; neighbours 3 Mn at 1.91–1.96 Å, 1 Li at 2.03 Å
O ×3 at 0.0000 0.0000 0.2620; neighbours 4 Mn at 1.96–2.04 Å
Volume 68.8 Å³ per formula unit, formation energy -14.32 eV per formula unit
Same arrangement of atoms: NiGa2O4, ZnCu2O4, MgCr2O4, CaFe2O4

---

Li8Mn9O18
Space group P1 (No. 1), 70 atoms in the conventional cell
Cell: a = 6.402 Å, b = 6.407 Å, c = 16.021 Å, α = 85.62 °, β = 85.71 °, γ = 82.24 °
Li: neighbours 5 to 6 O at 2.01–2.38 Å
Mn: neighbours 6 O at 1.88–2.35 Å, 1 to 2 Mn at 2.76–2.82 Å
O: neighbours 3 Mn at 1.88–2.35 Å, 2 to 3 Li at 2.01–2.38 Å
Volume 323.9 Å³ per formula unit, formation energy -75.62 eV per formula unit

---

Li9Mn10O20
Space group P1 (No. 1), 39 atoms in the conventional cell
Cell: a = 5.022 Å, b = 7.782 Å, c = 10.385 Å, α = 110.01 °, β = 95.22 °, γ = 105.41 °
Li ×1 at 0.9725 0.1894 0.7522; neighbours 6 O at 1.97–2.45 Å
Li ×1 at 0.4694 0.6786 0.2586; neighbours 5 O at 1.97–2.20 Å
Li ×1 at 0.6356 0.0296 0.2592; neighbours 6 O at 1.96–2.28 Å
Li ×1 at 0.9903 0.4945 0.9866; neighbours 6 O at 1.99–2.28 Å
Li ×1 at 0.5095 0.0081 0.5042; neighbours 6 O at 2.03–2.35 Å
Li ×1 at 0.3740 0.9719 0.7403; neighbours 6 O at 1.97–2.33 Å
Li ×1 at 0.5323 0.3452 0.7454; neighbours 6 O at 2.04–2.27 Å
Li ×1 at 0.0333 0.8267 0.2483; neighbours 6 O at 2.02–2.33 Å
Li ×1 at 0.8516 0.4681 0.2446; neighbours 6 O at 1.98–2.28 Å
Mn ×1 at 0.7568 0.7460 0.7484; neighbours 6 O at 1.91–2.22 Å
Mn ×1 at 0.2419 0.2436 0.2511; neighbours 6 O at 1.88–2.20 Å
Mn ×1 at 0.0844 0.1889 0.5010; neighbours 6 O at 1.86–2.50 Å, 2 Mn at 2.79 Å
Mn ×1 at 0.5779 0.6854 0.9988; neighbours 6 O at 1.87–2.48 Å, 2 Mn at 2.80–2.82 Å
Mn ×1 at 0.1931 0.8875 0.9992; neighbours 6 O at 1.86–2.33 Å, 1 Mn at 2.80 Å
Mn ×1 at 0.3022 0.6068 0.5006; neighbours 6 O at 1.89–2.27 Å
Mn ×1 at 0.7044 0.3938 0.5004; neighbours 6 O at 1.86–2.30 Å, 1 Mn at 2.79 Å
Mn ×1 at 0.7994 0.1043 0.0025; neighbours 6 O at 1.85–1.96 Å
Mn ×1 at 0.4156 0.3109 0.0013; neighbours 6 O at 1.81–2.46 Å, 1 Mn at 2.82 Å
Mn ×1 at 0.9203 0.8168 0.5017; neighbours 6 O at 1.86–2.57 Å, 1 Mn at 2.79 Å
O ×1 at 0.4735 0.5019 0.6227; neighbours 4 Mn at 1.93–2.50 Å, 1 Li at 2.09 Å
O ×1 at 0.9563 0.9982 0.1268; neighbours 4 Mn at 1.96–2.48 Å, 2 Li at 2.20–2.22 Å
O ×1 at 0.2829 0.4118 0.8864; neighbours 2 Mn at 1.81–2.10 Å, 3 Li at 1.97–2.04 Å
O ×1 at 0.5060 0.8588 0.9037; neighbours 4 Mn at 1.94–2.22 Å, 1 Li at 2.29 Å
O ×1 at 0.7759 0.9143 0.3808; neighbours 2 Mn at 1.86–2.14 Å, 4 Li at 1.96–2.04 Å
O ×1 at 0.9614 0.3174 0.3853; neighbours 4 Mn at 1.91–2.27 Å, 2 Li at 2.25–2.28 Å
O ×1 at 0.6504 0.8613 0.6250; neighbours 3 Mn at 1.91–2.16 Å, 3 Li at 2.08–2.45 Å
O ×1 at 0.8196 0.2684 0.6082; neighbours 2 Mn at 1.86–1.90 Å, 3 Li at 1.97–2.17 Å
O ×1 at 0.1091 0.3337 0.1122; neighbours 3 Mn at 1.93–2.01 Å, 2 Li at 2.17–2.24 Å
O ×1 at 0.3307 0.7805 0.1154; neighbours 2 Mn at 1.86–1.92 Å, 4 Li at 2.06–2.28 Å
O ×1 at 0.6719 0.2128 0.8865; neighbours 2 Mn at 1.85–1.96 Å, 4 Li at 2.05–2.22 Å
O ×1 at 0.8442 0.6396 0.8810; neighbours 3 Mn at 1.91–2.12 Å, 2 Li at 2.04–2.27 Å
O ×1 at 0.1584 0.7106 0.3806; neighbours 2 Mn at 1.89–1.95 Å, 4 Li at 2.02–2.35 Å
O ×1 at 0.3492 0.1340 0.3745; neighbours 3 Mn at 1.88–2.20 Å, 3 Li at 2.10–2.33 Å
O ×1 at 0.0446 0.6889 0.6129; neighbours 4 Mn at 1.91–2.30 Å, 1 Li at 2.24 Å
O ×1 at 0.2252 0.0870 0.6195; neighbours 2 Mn at 1.86–2.11 Å, 4 Li at 1.97–2.08 Å
O ×1 at 0.5468 0.1825 0.1166; neighbours 4 Mn at 1.89–2.33 Å, 2 Li at 2.20–2.28 Å
O ×1 at 0.7120 0.5798 0.1183; neighbours 2 Mn at 1.87–2.08 Å, 4 Li at 1.98–2.12 Å
O ×1 at 0.0394 0.9995 0.8811; neighbours 4 Mn at 1.94–2.46 Å, 2 Li at 2.33–2.37 Å
O ×1 at 0.5297 0.4927 0.3705; neighbours 4 Mn at 1.98–2.57 Å, 2 Li at 2.18–2.20 Å
Volume 360.1 Å³ per formula unit, formation energy -83.37 eV per formula unit